Mixtures of solids and their lowest-energy products at 0 K (computed)

AcBr3 + SbBr3: no products of lower energy found
CdF2 + NaF: no products of lower energy found
GaN + Zn3N2: no products of lower energy found
NbCl5 + RuCl3: no products of lower energy found

---

AcBr3 + Os: no products of lower energy found
IrSe2 + 2 Pd -> Ir + 2 PdSe   -38 ± 18 kJ/mol
PuF4 + TlF: no products of lower energy found
3 ZnS + 2 Lu -> 3 Zn + Lu2S3   -522 ± 30 kJ/mol
CsCl + CoCl2 -> CsCoCl3   -42 ± 4 kJ/mol
6 BN + 6 Ce -> CeB4 + 2 CeN + Ce3B2N4   -666 ± 150 kJ/mol

---

AcBr3 + Tb: no products of lower energy found
CuBr2 + Mg ⟶ Cu + MgBr2   -4.02 ± 0.08 eV
3 PtTe2 + 5 Gd ⟶ GdPt3 + 2 Gd2Te3   -16.60 ± 0.5 eV
YbF3 + Cu: no products of lower energy found
PdTe + Tl2Te3 ⟶ PdTe2 + 2 TlTe   -0.33 ± 0.2 eV
NiI2 + LaI3: no products of lower energy found
Cs2Te + Pt: no products of lower energy found
Ac2O3 + TcO2: no products of lower energy found
ThCl4 + 15 Be ⟶ 2 BeCl2 + Be13Th   -0.47 ± 0.4 eV
Ga2Te3 + PdTe2: no products of lower energy found

---

Relaxed crystal structures (±0.07 eV/atom)

### Ac2CdHg
Space group Fm-3m (No. 225), 16 atoms in the conventional cell
Cell: a = 7.995 Å
Ac ×8 at 0.2500 0.2500 0.2500; neighbours 4 Hg at 3.46 Å, 4 Cd at 3.46 Å, 6 Ac at 4.00 Å
Cd ×4 at 0.0000 0.5000 0.5000; neighbours 8 Ac at 3.46 Å
Hg ×4 at 0.0000 0.0000 0.5000; neighbours 8 Ac at 3.46 Å
Volume 127.7 Å³ per formula unit, formation energy -0.432 eV/atom
Same arrangement of atoms: Lu2ZnHg, Y2CdTl, Y2CuZn, Tm2CuZn

### AcCdHg2
Space group Fm-3m (No. 225), 16 atoms in the conventional cell
Cell: a = 7.464 Å
Ac ×4 at 0.0000 0.0000 0.0000; neighbours 8 Hg at 3.23 Å, 6 Cd at 3.73 Å, 12 Ac at 5.28 Å
Cd ×4 at 0.5000 0.5000 0.5000; neighbours 8 Hg at 3.23 Å, 6 Ac at 3.73 Å
Hg ×8 at 0.2500 0.7500 0.2500; neighbours 4 Ac at 3.23 Å, 4 Cd at 3.23 Å
Volume 104.0 Å³ per formula unit, formation energy -0.495 eV/atom
Same arrangement of atoms: Li2NdIn

### LaAcCd2
Space group Fm-3m (No. 225), 16 atoms in the conventional cell
Cell: a = 7.922 Å
Ac ×4 at 0.0000 0.0000 0.5000; neighbours 8 Cd at 3.43 Å, 6 La at 3.96 Å
La ×4 at 0.0000 0.0000 0.0000; neighbours 8 Cd at 3.43 Å, 6 Ac at 3.96 Å
Cd ×8 at 0.7500 0.7500 0.7500; neighbours 4 Ac at 3.43 Å, 4 La at 3.43 Å
Volume 124.3 Å³ per formula unit, formation energy -0.311 eV/atom
Same arrangement of atoms: BaHg2Tl, Li2SrSn, Mg2PrTm, Mg2YbCe

### Ac2CdSn
Space group Fm-3m (No. 225), 16 atoms in the conventional cell
Cell: a = 8.053 Å
Ac ×8 at 0.7500 0.7500 0.2500; neighbours 4 Sn at 3.49 Å, 4 Cd at 3.49 Å, 6 Ac at 4.03 Å
Cd ×4 at 0.5000 0.0000 0.5000; neighbours 8 Ac at 3.49 Å
Sn ×4 at 0.0000 0.0000 0.5000; neighbours 8 Ac at 3.49 Å
Volume 130.6 Å³ per formula unit, formation energy -0.527 eV/atom
Same arrangement of atoms: Pr2ZnIn, Sm2ZnAl, LiTb2Ir, Gd2HgTl